# Crystal structures (computed, ±1.2 kcal/mol per atom)

Ti5P3
Space group Pnma (No. 62), 32 atoms in the conventional cell
Cell: a = 9.680 Å, b = 7.426 Å, c = 6.490 Å
Ti ×4 at 0.2740 0.2500 0.8356
Ti ×8 at 0.5713 0.9529 0.8081
Ti ×4 at 0.7059 0.2500 0.1502
Ti ×4 at 0.9987 0.2500 0.9701
P ×4 at 0.9853 0.7500 0.4186
P ×8 at 0.8262 0.9908 0.9318
Volume 116.6 Å³ per formula unit, formation energy -216 kcal/mol

SbN
Space group P2_1 (No. 4), 4 atoms in the conventional cell
Cell: a = 3.261 Å, b = 3.899 Å, c = 5.753 Å, β = 90.85 °
Sb ×2 at 0.2555 0.7838 0.7124
N ×2 at 0.2467 0.9792 0.3749
Volume 36.6 Å³ per formula unit, formation energy 19 kcal/mol

RbAlCl4
Space group Pnma (No. 62), 24 atoms in the conventional cell
Cell: a = 10.980 Å, b = 6.960 Å, c = 9.132 Å
Rb ×4 at 0.1824 0.2500 0.1731
Al ×4 at 0.0673 0.2500 0.6897
Cl ×4 at 0.3987 0.2500 0.9251
Cl ×4 at 0.2204 0.2500 0.5465
Cl ×8 at 0.0783 0.0020 0.8272
Volume 174.5 Å³ per formula unit, formation energy -291 kcal/mol

* * *

# Crystal structures (±3 kJ/mol per atom)

Ca2Pb3P3ClO12
Space group P6_3/m (No. 176), 42 atoms in the conventional cell
Cell: a = 9.791 Å, c = 7.049 Å
Ca ×4 at 0.6667 0.3333 0.9941; neighbours 9 O at 2.44–2.78 Å
P ×6 at 0.4219 0.3879 0.2500; neighbours 4 O at 1.53–1.56 Å
Pb ×6 at 0.2584 0.0131 0.2500; neighbours 5 O at 2.33–2.60 Å, 2 Cl at 3.03 Å
Cl ×2 at 0.0000 0.0000 0.0000; neighbours 6 Pb at 3.03 Å
O ×6 at 0.6053 0.4669 0.2500; neighbours 1 P at 1.56 Å, 1 Pb at 2.33 Å, 2 Ca at 2.47 Å
O ×6 at 0.1410 0.6289 0.2500; neighbours 1 P at 1.53 Å, 2 Ca at 2.44 Å
O ×12 at 0.3656 0.2806 0.0739; neighbours 1 P at 1.54 Å, 2 Pb at 2.53–2.60 Å, 1 Ca at 2.78 Å
Volume 292.6 Å³ per formula unit, formation energy -5139 kJ/mol
Same arrangement of atoms: Ca2Pb3As3ClO12

Na2BiBAsO7
Space group P2_1/m (No. 11), 24 atoms in the conventional cell
Cell: a = 5.505 Å, b = 7.060 Å, c = 9.444 Å, β = 91.22 °
Na ×4 at 0.2828 0.9975 0.7820; neighbours 6 O at 2.37–2.65 Å
Bi ×2 at 0.8262 0.7500 0.6245; neighbours 5 O at 2.18–2.43 Å
B ×2 at 0.7846 0.7500 0.9033; neighbours 3 O at 1.35–1.38 Å
As ×2 at 0.7483 0.2500 0.6076; neighbours 4 O at 1.66–1.72 Å
O ×2 at 0.2330 0.2500 0.9515; neighbours 1 B at 1.38 Å, 2 Na at 2.42 Å
O ×2 at 0.9985 0.7500 0.8340; neighbours 1 B at 1.36 Å, 1 Bi at 2.18 Å, 2 Na at 2.40 Å
O ×2 at 0.5698 0.7500 0.8310; neighbours 1 B at 1.35 Å, 2 Na at 2.39 Å, 1 Bi at 2.43 Å
O ×4 at 0.9029 0.4393 0.6696; neighbours 1 As at 1.68 Å, 1 Bi at 2.27 Å, 1 Na at 2.37 Å
O ×2 at 0.2223 0.7500 0.5734; neighbours 1 As at 1.72 Å, 1 Bi at 2.24 Å, 2 Na at 2.65 Å
O ×2 at 0.4571 0.2500 0.6480; neighbours 1 As at 1.66 Å, 2 Na at 2.40 Å
Volume 183.5 Å³ per formula unit, formation energy -2024 kJ/mol

MgMn4O8
Space group Imm2 (No. 44), 26 atoms in the conventional cell
Cell: a = 5.688 Å, b = 5.726 Å, c = 8.663 Å
Mg ×2 at 0.5000 0.0000 0.3859; neighbours 4 O at 1.97 Å
Mn ×4 at 0.7564 0.5000 0.2519; neighbours 6 O at 1.86–1.98 Å, 1 Mn at 2.77 Å
Mn ×4 at 0.5000 0.7545 0.0009; neighbours 6 O at 1.92–2.19 Å, 1 Mn at 2.81 Å
O ×4 at 0.0000 0.2838 0.2487; neighbours 3 Mn at 1.86–2.19 Å
O ×4 at 0.7763 0.5000 0.4695; neighbours 3 Mn at 1.89–1.92 Å
O ×4 at 0.5000 0.2755 0.2501; neighbours 3 Mn at 1.94–2.17 Å, 1 Mg at 1.97 Å
O ×4 at 0.2745 0.5000 0.0238; neighbours 3 Mn at 1.95–1.98 Å, 1 Mg at 1.97 Å
Volume 141.1 Å³ per formula unit, formation energy -2614 kJ/mol

MgCu2V4S8
Space group C2 (No. 5), 30 atoms in the conventional cell
Cell: a = 9.562 Å, b = 8.874 Å, c = 7.762 Å, β = 127.67 °
Mg ×2 at 0.5000 0.7699 0.5000; neighbours 6 S at 2.37–2.93 Å
V ×4 at 0.6700 0.2215 0.1148; neighbours 5 S at 2.27–2.45 Å, 2 V at 2.58–2.79 Å
V ×4 at 0.4506 0.4816 0.1405; neighbours 5 S at 2.31–2.44 Å, 2 V at 2.79–2.86 Å
Cu ×2 at 0.5000 0.1053 0.5000; neighbours 4 S at 2.27–2.35 Å
Cu ×2 at 0.5000 0.9356 0.0000; neighbours 4 S at 2.30–2.35 Å
S ×4 at 0.5142 0.2341 0.2583; neighbours 1 Cu at 2.27 Å, 3 V at 2.29–2.35 Å
S ×4 at 0.7862 0.9980 0.2864; neighbours 2 V at 2.27–2.44 Å, 1 Cu at 2.30 Å, 1 Mg at 2.93 Å
S ×4 at 0.2356 0.9767 0.2391; neighbours 3 V at 2.33–2.39 Å, 1 Cu at 2.35 Å, 1 Mg at 2.76 Å
S ×4 at 0.0531 0.2436 0.8388; neighbours 2 V at 2.33–2.45 Å, 1 Cu at 2.35 Å, 1 Mg at 2.37 Å
Volume 260.7 Å³ per formula unit, formation energy -1199 kJ/mol

AgVP2S6
Space group P2/c (No. 13), 20 atoms in the conventional cell
Cell: a = 6.735 Å, b = 10.642 Å, c = 5.907 Å, β = 106.50 °
V ×2 at 0.0000 0.0823 0.7500; neighbours 6 S at 2.41–2.47 Å
Ag ×2 at 0.0000 0.5609 0.2500; neighbours 6 S at 2.68–2.88 Å
P ×4 at 0.8301 0.7534 0.6997; neighbours 3 S at 1.97–2.08 Å, 1 P at 2.19 Å
S ×4 at 0.7702 0.0791 0.0094; neighbours 1 P at 2.08 Å, 2 V at 2.47 Å
S ×4 at 0.2843 0.3962 0.4872; neighbours 1 P at 1.97 Å, 2 Ag at 2.68–2.82 Å
S ×4 at 0.7581 0.7704 0.0108; neighbours 1 P at 2.04 Å, 1 V at 2.41 Å, 1 Ag at 2.88 Å
Volume 203.0 Å³ per formula unit, formation energy -475 kJ/mol

MgN2I2
Space group Pbam (No. 55), 10 atoms in the conventional cell
Cell: a = 6.033 Å, b = 12.017 Å, c = 3.996 Å
Mg ×2 at 0.5000 0.5000 0.0000; neighbours 2 N at 2.43 Å, 4 I at 2.80 Å
I ×4 at 0.7800 0.1209 0.5000; neighbours 2 Mg at 2.80 Å
N ×4 at 0.7977 0.3638 0.0000; neighbours 1 Mg at 2.43 Å
Volume 144.9 Å³ per formula unit, formation energy 616 kJ/mol